# Relaxed crystal structures (calculated, ±5 kJ/mol per atom)

### Cs3AlI6
Space group Fm-3m (No. 225), 40 atoms in the conventional cell
Cell: a = 12.420 Å
Cs ×8 at 0.7500 0.7500 0.7500
Cs ×4 at 0.0000 0.5000 0.0000
Al ×4 at 0.5000 0.5000 0.0000
I ×24 at 0.7195 0.5000 0.0000
Volume 479.0 Å³ per formula unit, formation energy −1275 kJ/mol
Same arrangement of atoms: Cs3TmCl6, Cs3PrF6, Rb3SbF6, Rb3ScF6

### CsK2AlI6
Space group Fm-3m (No. 225), 40 atoms in the conventional cell
Cell: a = 12.396 Å
Cs ×4 at 0.5000 0.0000 0.0000
K ×8 at 0.2500 0.7500 0.2500
Al ×4 at 0.0000 0.5000 0.5000
I ×24 at 0.2197 0.0000 0.0000
Volume 476.3 Å³ per formula unit, formation energy −1142 kJ/mol
Same arrangement of atoms: Ba2YSbO6, K2TlFeF6, Sr2DyVO6, CsK2GaF6

### Cs2RbAlI6
Space group Fm-3m (No. 225), 40 atoms in the conventional cell
Cell: a = 12.167 Å
Cs ×8 at 0.7500 0.2500 0.7500
Rb ×4 at 0.5000 0.5000 0.0000
Al ×4 at 0.5000 0.5000 0.5000
I ×24 at 0.7242 0.0000 0.0000
Volume 450.3 Å³ per formula unit, formation energy −1286 kJ/mol
Same arrangement of atoms: CaPb2WO6, Sr2CeTiO6, K2NaAuBr6, CeEu2VO6

### Cs2TlAlI6
Space group Fm-3m (No. 225), 40 atoms in the conventional cell
Cell: a = 11.959 Å
Cs ×8 at 0.7500 0.2500 0.7500
Al ×4 at 0.5000 0.0000 0.0000
Tl ×4 at 0.5000 0.5000 0.0000
I ×24 at 0.7287 0.0000 0.0000
Volume 427.6 Å³ per formula unit, formation energy −1098 kJ/mol
Same arrangement of atoms: Cs2InAuBr6, Ba2TbMoO6, NiPb2ReO6, K2LiCoF6

### Cs6K3AlSb4
Space group P6_3/mmc (No. 194), 28 atoms in the conventional cell
Cell: a = 10.866 Å, c = 11.412 Å
Cs ×12 at 0.7903 0.5807 0.4574
K ×6 at 0.1193 0.8807 0.2500
Al ×2 at 0.6667 0.3333 0.7500
Sb ×2 at 0.0000 0.0000 0.5000
Sb ×6 at 0.5261 0.4739 0.7500
Volume 583.5 Å³ per formula unit, formation energy −790 kJ/mol
Same arrangement of atoms: Cs6K3GaSb4

### Cs3Li2AlMo4O16
Space group I-42d (No. 122), 104 atoms in the conventional cell
Cell: a = 12.063 Å, c = 12.009 Å
Cs ×8 at 0.6360 0.7500 0.1250
Cs ×4 at 0.5000 0.0000 0.7500
Li ×8 at 0.6248 0.2500 0.6250
Al ×4 at 0.5000 0.0000 0.2500
Mo ×16 at 0.3514 0.5971 0.2219
O ×16 at 0.0328 0.6563 0.0361
O ×16 at 0.2201 0.6577 0.2126
O ×16 at 0.0682 0.8177 0.8044
O ×16 at 0.9188 0.0860 0.5838
Volume 436.9 Å³ per formula unit, formation energy −5858 kJ/mol
Same arrangement of atoms: Cs3Li2GaMo4O16, Rb3Li2GaMo4O16, Cs3Li2FeMo4O16

### CsMg16Al12
Space group I-43m (No. 217), 58 atoms in the conventional cell
Cell: a = 10.638 Å
Cs ×2 at 0.5000 0.5000 0.5000
Mg ×24 at 0.1414 0.4587 0.1414
Mg ×8 at 0.1817 0.1817 0.1817
Al ×24 at 0.0944 0.7161 0.0944
Volume 601.9 Å³ per formula unit, formation energy 110 kJ/mol
Same arrangement of atoms: Mg16Al12Pb, Mg16CdAl12, Mg16Al12Sn, Mg16CrAl12

### CsMg6Al
Space group Pm (No. 6), 16 atoms in the conventional cell
Cell: a = 8.635 Å, b = 4.935 Å, c = 11.385 Å, β = 106.64 °
Cs ×1 at 0.4259 0.5000 0.7631
Cs ×1 at 0.1482 0.5000 0.4303
Mg ×1 at 0.3403 0.5000 0.0857
Mg ×1 at 0.7339 0.5000 0.1632
Mg ×1 at 0.1548 0.0000 0.9594
Mg ×1 at 0.7875 0.0000 0.8790
Mg ×1 at 0.5456 0.0000 0.0470
Mg ×1 at 0.5607 0.0000 0.5294
Mg ×1 at 0.7801 0.5000 0.5465
Mg ×1 at 0.9849 0.5000 0.8032
Mg ×1 at 0.7565 0.0000 0.3476
Mg ×1 at 0.3475 0.0000 0.2503
Mg ×1 at 0.9559 0.0000 0.6544
Mg ×1 at 0.9580 0.0000 0.1632
Al ×1 at 0.5340 0.5000 0.3356
Al ×1 at 0.9862 0.5000 0.0420
Volume 232.4 Å³ per formula unit, formation energy 98 kJ/mol